## Median bond lengths in relaxed crystals (calculated)

bond	neighbours	average length, median (Å)	average length, middle 80% (Å)	crystals	example
Tc–N	4	1.83	1.80–2.01	4	TcN
Tc–N	6	2.11	1.98–2.15	4	Tc4N3